Relaxed crystal structures (calculated, ±0.05 eV per atom)

Li2IrSn
Space group F-43m (No. 216), 16 atoms in the conventional cell
Cell: a = 6.198 Å
Li ×4 at 0.2500 0.7500 0.2500
Li ×4 at 0.5000 0.5000 0.5000
Sn ×4 at 0.2500 0.2500 0.2500
Ir ×4 at 0.0000 0.0000 0.0000
Volume 59.5 Å³ per formula unit, formation energy -1.49 eV per formula unit
Same arrangement of atoms: MnFe2Al, Li2PdIn, Li2AgSn, Li2AuIn

Ta2Br5
Space group Ia-3d (No. 230), 336 atoms in the conventional cell
Cell: a = 21.229 Å
Ta ×96 at 0.0568 0.4679 0.9265
Br ×96 at 0.5300 0.4493 0.8413
Br ×48 at 0.3750 0.4294 0.1794
Br ×96 at 0.6262 0.8630 0.7674
Volume 199.3 Å³ per formula unit, formation energy -7.16 eV per formula unit
Same arrangement of atoms: Ta2Cl5

* * *

Relaxed crystal structures (±0.05 eV/atom)

### CuO
Space group P2_1/c (No. 14), 16 atoms in the conventional cell
Cell: a = 2.899 Å, b = 10.450 Å, c = 5.363 Å, β = 93.00 °
Cu ×4 at 0.0693 0.8698 0.9133; neighbours 4 O at 1.93–1.95 Å
Cu ×4 at 0.6051 0.8810 0.4062; neighbours 4 O at 1.94–1.95 Å
O ×4 at 0.1238 0.7051 0.0826; neighbours 4 Cu at 1.95 Å
O ×4 at 0.9154 0.0368 0.7751; neighbours 4 Cu at 1.93–1.95 Å
Volume 20.3 Å³ per formula unit, formation energy −0.771 eV/atom

---

### MgCoSi2O6
Space group C2/c (No. 15), 40 atoms in the conventional cell
Cell: a = 9.391 Å, b = 8.828 Å, c = 4.967 Å, β = 101.87 °
Mg ×4 at 0.5000 0.7707 0.7500; neighbours 6 O at 1.99–2.31 Å
Co ×4 at 0.5000 0.5951 0.2500; neighbours 6 O at 2.06–2.16 Å
Si ×8 at 0.2994 0.9100 0.2139; neighbours 4 O at 1.58–1.67 Å
O ×8 at 0.3531 0.9412 0.9183; neighbours 2 Si at 1.67 Å, 1 Mg at 2.31 Å
O ×8 at 0.3796 0.7676 0.3698; neighbours 1 Si at 1.58 Å, 1 Mg at 1.99 Å, 1 Co at 2.06 Å
O ×8 at 0.1236 0.0937 0.6451; neighbours 1 Si at 1.62 Å, 2 Co at 2.06–2.16 Å, 1 Mg at 2.08 Å
Volume 100.7 Å³ per formula unit, formation energy −2.818 eV/atom

---

### Rb2PdCl4
Space group P4/mmm (No. 123), 7 atoms in the conventional cell
Cell: a = 7.154 Å, c = 4.249 Å
Rb ×2 at 0.5000 0.0000 0.5000; neighbours 8 Cl at 3.31 Å
Pd ×1 at 0.5000 0.5000 0.0000; neighbours 4 Cl at 2.31 Å
Cl ×4 at 0.7281 0.7281 0.0000; neighbours 1 Pd at 2.31 Å, 4 Rb at 3.31 Å
Volume 217.5 Å³ per formula unit, formation energy −1.625 eV/atom

---

### Mg14MoNi
Space group P-6m2 (No. 187), 16 atoms in the conventional cell
Cell: a = 6.179 Å, c = 9.782 Å
Mg ×3 at 0.6652 0.8326 0.0000; neighbours 10 Mg at 3.04–3.10 Å, 2 Ni at 3.09 Å
Mg ×3 at 0.6711 0.8356 0.5000; neighbours 10 Mg at 3.02–3.13 Å, 2 Mo at 3.09 Å
Mg ×6 at 0.8236 0.1764 0.2470; neighbours 10 Mg at 2.91–3.27 Å, 1 Ni at 2.94 Å, 1 Mo at 2.99 Å
Mg ×2 at 0.3333 0.6667 0.2530; neighbours 12 Mg at 3.02–3.09 Å
Ni ×1 at 0.6667 0.3333 0.0000; neighbours 12 Mg at 2.94–3.09 Å
Mo ×1 at 0.6667 0.3333 0.5000; neighbours 12 Mg at 2.99–3.09 Å
Volume 323.4 Å³ per formula unit, formation energy 0.126 eV/atom

---

### Sr2MgYCrO6
Space group P1 (No. 1), 11 atoms in the conventional cell
Cell: a = 5.680 Å, b = 5.708 Å, c = 6.108 Å, α = 62.22 °, β = 86.56 °, γ = 60.79 °
Sr ×1 at 0.2386 0.5803 0.5593; neighbours 7 O at 2.25–3.31 Å
Sr ×1 at 0.8290 0.4599 0.2438; neighbours 9 O at 2.50–3.14 Å
Y ×1 at 0.5266 0.9248 0.6046; neighbours 6 O at 2.11–2.79 Å
Mg ×1 at 0.4764 0.2237 0.0723; neighbours 5 O at 1.90–2.16 Å
Cr ×1 at 0.9981 0.0063 0.9957; neighbours 6 O at 1.94–2.23 Å
O ×1 at 0.8042 0.9373 0.3305; neighbours 1 Mg at 1.90 Å, 1 Cr at 2.23 Å, 1 Y at 2.23 Å, 3 Sr at 2.25–2.95 Å
O ×1 at 0.2580 0.5285 0.1903; neighbours 1 Mg at 2.01 Å, 1 Cr at 2.07 Å, 3 Sr at 2.40–3.09 Å, 1 Y at 2.79 Å
O ×1 at 0.2663 0.0099 0.2161; neighbours 1 Mg at 2.00 Å, 1 Cr at 2.11 Å, 3 Sr at 2.44–3.14 Å, 1 Y at 2.59 Å
O ×1 at 0.1237 0.1293 0.6818; neighbours 1 Cr at 1.94 Å, 1 Y at 2.14 Å, 3 Sr at 2.50–3.31 Å
O ×1 at 0.6762 0.4518 0.8612; neighbours 1 Cr at 2.04 Å, 1 Mg at 2.09 Å, 1 Y at 2.11 Å, 2 Sr at 2.57–2.76 Å
O ×1 at 0.6885 0.9982 0.8590; neighbours 1 Cr at 2.02 Å, 1 Y at 2.14 Å, 1 Mg at 2.16 Å, 2 Sr at 2.59–2.74 Å
Volume 149.3 Å³ per formula unit, formation energy −2.860 eV/atom

---

### LiFeP2O7
Space group P2_1 (No. 4), 22 atoms in the conventional cell
Cell: a = 4.807 Å, b = 8.048 Å, c = 6.937 Å, β = 109.37 °
Li ×2 at 0.3216 0.8648 0.3306; neighbours 4 O at 1.93–2.04 Å
Fe ×2 at 0.7193 0.0019 0.7341; neighbours 6 O at 1.95–2.05 Å
P ×2 at 0.2942 0.7860 0.9178; neighbours 4 O at 1.50–1.60 Å
P ×2 at 0.0981 0.1825 0.4773; neighbours 4 O at 1.51–1.60 Å
O ×2 at 0.1009 0.6540 0.7558; neighbours 2 P at 1.60 Å
O ×2 at 0.5641 0.8252 0.8626; neighbours 1 P at 1.50 Å, 1 Fe at 1.95 Å
O ×2 at 0.3679 0.6975 0.1214; neighbours 1 P at 1.51 Å, 1 Fe at 1.98 Å, 1 Li at 2.04 Å
O ×2 at 0.3109 0.0377 0.5203; neighbours 1 P at 1.51 Å, 1 Li at 1.93 Å, 1 Fe at 2.05 Å
O ×2 at 0.2536 0.3483 0.4889; neighbours 1 P at 1.52 Å, 1 Li at 2.01 Å, 1 Fe at 2.02 Å
O ×2 at 0.1039 0.6832 0.3958; neighbours 1 P at 1.51 Å, 1 Li at 1.94 Å, 1 Fe at 2.04 Å
O ×2 at 0.8909 0.4390 0.0846; neighbours 1 P at 1.52 Å, 1 Fe at 1.95 Å
Volume 126.6 Å³ per formula unit, formation energy −2.415 eV/atom